Polymorphs of K2FeH8S2O12 (computed, ±4 kcal/mol)

A) P2_1/c, 273.4 Å³ per formula unit, energy above the lowest 0.0 kcal/mol; a = 9.855 Å, b = 9.459 Å, c = 11.770 Å, β = 94.7 °
   K: 10 to 11 O at 2.66–3.55 Å
   Fe: 6 O at 2.09–2.14 Å
   H: 1 O at 0.97 Å
   S: 4 O at 1.46–1.49 Å
   O: 0 to 1 S at 1.46–1.49 Å, 1 to 2 K at 2.66–3.55 Å, 0 to 1 Fe at 2.09–2.14 Å, 0 to 2 H at 0.97 Å
B) C2, 274.5 Å³ per formula unit, energy above the lowest 0.4 kcal/mol; a = 11.885 Å, b = 9.432 Å, c = 9.829 Å, β = 94.8 °
   K: 9 to 10 O at 2.66–3.31 Å
   Fe: 6 O at 2.08–2.14 Å
   H: 1 O at 0.97 Å
   S: 4 O at 1.46–1.49 Å
   O: 0 to 2 H at 0.97 Å, 0 to 1 Fe at 2.08–2.14 Å, 1 to 2 K at 2.66–3.31 Å, 0 to 1 S at 1.46–1.49 Å